# Average voltages against K, lowest structures at 0 K (computed, ±0.14 V)

composition without K  step                 K per unit of it  voltage against K metal (V)
Cr5Se8                 Cr5Se8 to KCr5Se8    0 to 1            2.88
CuFeSe2                CuFeSe2 to KCuFeSe2  0 to 1            2.32